Crystal structures (calculated, from a machine-learned potential, ±1.2 kcal/mol per atom)

### LiEuYO2
Space group I-4m2 (No. 119), 10 atoms in the conventional cell
Cell: a = 4.180 Å, c = 12.364 Å
Li ×2; neighbours 4 O at 2.18 Å
Eu ×2; neighbours 2 O at 2.46 Å
Y ×2; neighbours 4 O at 2.18 Å
O ×4; neighbours 2 Li at 2.18 Å, 2 Y at 2.18 Å, 1 Eu at 2.46 Å
Volume 108.0 Å³ per formula unit, formation energy -277 kcal/mol

### Lu6H40N8O49
Space group P1 (No. 1), 103 atoms in the conventional cell
Cell: a = 9.888 Å, b = 9.916 Å, c = 11.290 Å, α = 109.90 °, β = 95.71 °, γ = 112.05 °
Lu: neighbours 9 O at 2.25–2.51 Å
H: neighbours 1 O at 0.96–1.00 Å
N: neighbours 3 O at 1.22–1.28 Å
O: neighbours 0 to 6 Lu at 2.25–2.51 Å, 0 to 2 H at 0.96–1.00 Å, 0 to 1 N at 1.22–1.28 Å
Volume 931.3 Å³ per formula unit, formation energy -3199 kcal/mol

### Nb7B4C4
Space group Immm (No. 71), 30 atoms in the conventional cell
Cell: a = 3.129 Å, b = 3.209 Å, c = 32.263 Å
Nb ×2; neighbours 12 B at 2.42–2.46 Å, 8 Nb at 3.07–3.21 Å
Nb ×4; neighbours 1 C at 2.12 Å, 6 B at 2.35–2.37 Å, 10 Nb at 3.07–3.21 Å
Nb ×4; neighbours 6 C at 2.17–2.26 Å, 12 Nb at 3.12–3.21 Å
Nb ×4; neighbours 5 C at 2.20–2.24 Å, 1 B at 2.89 Å, 12 Nb at 3.08–3.21 Å
B ×4; neighbours 3 B at 1.83 Å, 6 Nb at 2.35–2.42 Å
B ×4; neighbours 2 B at 1.83 Å, 7 Nb at 2.37–2.89 Å
C ×4; neighbours 6 Nb at 2.20–2.26 Å
C ×4; neighbours 6 Nb at 2.12–2.24 Å
Volume 162.0 Å³ per formula unit, formation energy -262 kcal/mol

### PmDyRh2
Space group Fm-3m (No. 225), 16 atoms in the conventional cell
Cell: a = 6.846 Å
Pm ×4; neighbours 8 Rh at 2.96 Å, 6 Dy at 3.42 Å, 12 Pm at 4.84 Å
Dy ×4; neighbours 8 Rh at 2.96 Å, 6 Pm at 3.42 Å
Rh ×8; neighbours 4 Pm at 2.96 Å, 4 Dy at 2.96 Å, 6 Rh at 3.42 Å
Volume 80.2 Å³ per formula unit, formation energy -72 kcal/mol
Same arrangement of atoms: YRh2Pb, SmTmRh2, HoPd2Cd, TmTaRu2